# Crystal structures (computed, machine-learned potential, ±0.9 kcal/mol per atom)

### Na4NpO5
Space group I4/m (No. 87), 20 atoms in the conventional cell
Cell: a = 7.471 Å, c = 4.598 Å
Na ×8 at 0.9017 0.6976 0.5000; neighbours 6 O at 2.33–2.71 Å
Np ×2 at 0.0000 0.0000 0.0000; neighbours 6 O at 2.00–2.30 Å
O ×2 at 0.5000 0.5000 0.0000; neighbours 2 Np at 2.30 Å, 4 Na at 2.38 Å
O ×8 at 0.0776 0.2558 0.0000; neighbours 1 Np at 2.00 Å, 5 Na at 2.33–2.71 Å
Volume 128.3 Å³ per formula unit, formation energy -564 kcal/mol

---

### Na2O
Space group P1 (No. 1), 102 atoms in the conventional cell
Cell: a = 11.208 Å, b = 11.216 Å, c = 12.438 Å, α = 98.30 °, β = 90.10 °, γ = 90.39 °
Na: neighbours 3 to 4 O at 2.12–3.02 Å
O: neighbours 6 to 9 Na at 2.12–3.02 Å
Volume 45.5 Å³ per formula unit, formation energy -91 kcal/mol

---

### NaO8
Space group P2_1/c (No. 14), 36 atoms in the conventional cell
Cell: a = 4.567 Å, b = 16.527 Å, c = 8.247 Å, β = 106.23 °
Na ×4 at 0.3183 0.8066 0.7459; neighbours 10 O at 2.30–3.05 Å
O ×4 at 0.8978 0.6109 0.7215; neighbours 1 O at 1.21 Å
O ×4 at 0.7061 0.7926 0.5334; neighbours 2 O at 1.34 Å, 3 Na at 2.83–3.02 Å
O ×4 at 0.4180 0.7657 0.4937; neighbours 1 O at 1.34 Å, 2 Na at 2.30–2.35 Å
O ×4 at 0.5865 0.5461 0.3571; neighbours 1 O at 1.27 Å, 1 Na at 2.76 Å
O ×4 at 0.5177 0.5148 0.2108; neighbours 2 O at 1.27 Å
O ×4 at 0.3214 0.5525 0.0967; neighbours 1 O at 1.27 Å, 1 Na at 2.64 Å
O ×4 at 0.0782 0.6360 0.6512; neighbours 1 O at 1.21 Å, 1 Na at 3.05 Å
O ×4 at 0.7959 0.6750 0.1901; neighbours 1 O at 1.35 Å, 2 Na at 2.32–2.37 Å
Volume 149.4 Å³ per formula unit, formation energy -24 kcal/mol

---

### NaO8
Space group P-1 (No. 2), 36 atoms in the conventional cell
Cell: a = 5.754 Å, b = 6.984 Å, c = 15.779 Å, α = 90.00 °, β = 89.86 °, γ = 88.77 °
Na ×2 at 0.3915 0.2242 0.2336; neighbours 7 O at 2.29–2.97 Å
Na ×2 at 0.1089 0.2759 0.7335; neighbours 7 O at 2.29–2.97 Å
O ×2 at 0.5665 0.6547 0.4206; neighbours 1 O at 1.21 Å
O ×2 at 0.9332 0.8458 0.9205; neighbours 1 O at 1.21 Å
O ×2 at 0.3882 0.8238 0.2518; neighbours 2 O at 1.34 Å, 3 Na at 2.81–2.97 Å
O ×2 at 0.1118 0.6763 0.7513; neighbours 2 O at 1.34 Å, 3 Na at 2.81–2.97 Å
O ×2 at 0.5812 0.9286 0.2454; neighbours 1 O at 1.35 Å, 2 Na at 2.29–2.32 Å
O ×2 at 0.9189 0.5713 0.7451; neighbours 1 O at 1.35 Å, 2 Na at 2.29–2.32 Å
O ×2 at 0.9862 0.2939 0.4677; neighbours 1 O at 1.27 Å
O ×2 at 0.5156 0.2059 0.9676; neighbours 1 O at 1.27 Å
O ×2 at 0.1233 0.1868 0.4252; neighbours 2 O at 1.27 Å
O ×2 at 0.3791 0.3129 0.9251; neighbours 2 O at 1.27 Å
O ×2 at 0.2286 0.0533 0.4649; neighbours 1 O at 1.27 Å
O ×2 at 0.2725 0.4460 0.9649; neighbours 1 O at 1.27 Å
O ×2 at 0.1933 0.9334 0.2517; neighbours 1 O at 1.34 Å, 2 Na at 2.31–2.37 Å
O ×2 at 0.3068 0.5670 0.7514; neighbours 1 O at 1.34 Å, 2 Na at 2.30–2.37 Å
O ×2 at 0.3953 0.5626 0.4079; neighbours 1 O at 1.21 Å
O ×2 at 0.1043 0.9380 0.9074; neighbours 1 O at 1.21 Å
Volume 158.5 Å³ per formula unit, formation energy -21 kcal/mol

---

### NaO5
Space group P1 (No. 1), 12 atoms in the conventional cell
Cell: a = 3.473 Å, b = 6.816 Å, c = 9.604 Å, α = 81.97 °, β = 83.18 °, γ = 79.74 °
Na ×1 at 0.2730 0.7665 0.1379; neighbours 8 O at 2.33–3.04 Å
Na ×1 at 0.2959 0.2810 0.0594; neighbours 7 O at 2.33–3.03 Å
O ×1 at 0.8705 0.0455 0.0329; neighbours 1 O at 1.35 Å, 3 Na at 2.33–2.42 Å
O ×1 at 0.5065 0.8733 0.7884; neighbours 1 O at 1.21 Å
O ×1 at 0.7358 0.5253 0.0317; neighbours 1 O at 1.35 Å, 4 Na at 2.34–3.04 Å
O ×1 at 0.8342 0.5221 0.1640; neighbours 1 O at 1.35 Å, 4 Na at 2.33–3.03 Å
O ×1 at 0.6975 0.0022 0.1645; neighbours 1 O at 1.35 Å, 3 Na at 2.33–2.42 Å
O ×1 at 0.4091 0.0434 0.7353; neighbours 1 O at 1.21 Å
O ×1 at 0.2855 0.7151 0.4310; neighbours 1 O at 1.20 Å, 1 Na at 2.79 Å
O ×1 at 0.8998 0.3125 0.4888; neighbours 1 O at 1.21 Å
O ×1 at 0.0856 0.1858 0.4204; neighbours 1 O at 1.21 Å
O ×1 at 0.1069 0.7275 0.5458; neighbours 1 O at 1.20 Å
Volume 110.2 Å³ per formula unit, formation energy -59 kcal/mol

---

### NaO2
Space group P4_2/mnm (No. 136), 6 atoms in the conventional cell
Cell: a = 4.251 Å, c = 4.534 Å
Na ×2 at 0.5000 0.5000 0.5000; neighbours 6 O at 2.34–2.36 Å
O ×4 at 0.1113 0.8887 0.5000; neighbours 1 O at 1.34 Å, 3 Na at 2.34–2.36 Å
Volume 41.0 Å³ per formula unit, formation energy -58 kcal/mol

---

### Na2O
Space group R-3m (No. 166), 18 atoms in the conventional cell
Cell: a = 3.756 Å, c = 24.843 Å
Na ×6 at 0.6667 0.3333 0.7338; neighbours 3 O at 2.33 Å
Na ×6 at 0.3333 0.6667 0.8659; neighbours 4 O at 2.32–2.44 Å
O ×6 at 0.0000 0.0000 0.8988; neighbours 7 Na at 2.32–2.44 Å
Volume 50.6 Å³ per formula unit, formation energy -92 kcal/mol

---

### Na6O
Space group P1 (No. 1), 21 atoms in the conventional cell
Cell: a = 6.944 Å, b = 9.559 Å, c = 10.003 Å, α = 74.68 °, β = 86.52 °, γ = 73.14 °
Na ×1 at 0.6310 0.5512 0.9837; neighbours 1 O at 2.25 Å, 11 Na at 3.12–3.91 Å
Na ×1 at 0.3108 0.8304 0.7670; neighbours 1 O at 2.29 Å, 9 Na at 3.13–3.99 Å
Na ×1 at 0.4217 0.5120 0.7057; neighbours 2 O at 2.33–2.35 Å, 10 Na at 3.12–3.97 Å
Na ×1 at 0.1029 0.8330 0.3967; neighbours 1 O at 2.29 Å, 10 Na at 3.13–4.01 Å
Na ×1 at 0.4231 0.4592 0.3289; neighbours 11 Na at 3.46–3.93 Å
Na ×1 at 0.8059 0.1412 0.2265; neighbours 1 O at 2.27 Å, 10 Na at 3.17–4.11 Å
Na ×1 at 0.1815 0.4702 0.9990; neighbours 1 O at 2.25 Å, 12 Na at 3.20–3.92 Å
Na ×1 at 0.9926 0.8557 0.0917; neighbours 1 O at 2.28 Å, 10 Na at 3.13–3.90 Å
Na ×1 at 0.8975 0.5087 0.3235; neighbours 13 Na at 3.46–4.12 Å
Na ×1 at 0.5405 0.1929 0.9136; neighbours 1 O at 2.27 Å, 10 Na at 3.12–3.90 Å
Na ×1 at 0.7634 0.8237 0.7975; neighbours 1 O at 2.28 Å, 9 Na at 3.12–3.92 Å
Na ×1 at 0.9263 0.4933 0.7285; neighbours 2 O at 2.31 Å, 10 Na at 3.14–4.11 Å
Na ×1 at 0.6235 0.7714 0.5255; neighbours 1 O at 2.26 Å, 9 Na at 3.15–3.85 Å
Na ×1 at 0.2786 0.2383 0.6500; neighbours 1 O at 2.28 Å, 10 Na at 3.14–4.12 Å
Na ×1 at 0.8311 0.1557 0.5816; neighbours 11 Na at 3.48–4.11 Å
Na ×1 at 0.2576 0.1295 0.3007; neighbours 1 O at 2.28 Å, 11 Na at 3.18–3.96 Å
Na ×1 at 0.4366 0.8602 0.1572; neighbours 1 O at 2.27 Å, 10 Na at 3.18–3.97 Å
Na ×1 at 0.1045 0.1655 0.9701; neighbours 2 O at 2.32 Å, 8 Na at 3.12–3.43 Å
O ×1 at 0.6139 0.6565 0.7533; neighbours 6 Na at 2.25–2.33 Å
O ×1 at 0.2364 0.3497 0.8287; neighbours 6 Na at 2.25–2.35 Å
O ×1 at 0.1205 0.0017 0.1885; neighbours 6 Na at 2.27–2.32 Å
Volume 204.3 Å³ per formula unit, formation energy -88 kcal/mol